## Relaxed crystal structures (computed, ±0.05 eV/atom)

### MoWTeSe2S
Space group P3m1 (No. 156), 12 atoms in the conventional cell
Cell: a = 3.296 Å, c = 35.039 Å
Te ×1 at 0.3333 0.6667 0.0394
Te ×1 at 0.3333 0.6667 0.1471
Mo ×1 at 0.0000 0.0000 0.0932
Mo ×1 at 0.3333 0.6667 0.2878
W ×1 at 0.0000 0.0000 0.4717
W ×1 at 0.3333 0.6667 0.6502
Se ×1 at 0.0000 0.0000 0.3351
Se ×1 at 0.3333 0.6667 0.4242
Se ×1 at 0.3333 0.6667 0.5192
Se ×1 at 0.0000 0.0000 0.2404
S ×1 at 0.0000 0.0000 0.6937
S ×1 at 0.0000 0.0000 0.6068
Volume 164.8 Å³ per formula unit, formation energy -0.595 eV/atom

### Y3Os
Space group Pnma (No. 62), 16 atoms in the conventional cell
Cell: a = 7.406 Å, b = 9.051 Å, c = 6.317 Å
Y ×8 at 0.6746 0.5624 0.3344
Y ×4 at 0.5396 0.7500 0.8741
Os ×4 at 0.8826 0.7500 0.0378
Volume 105.8 Å³ per formula unit, formation energy -0.178 eV/atom

### Pr23Ni7Cd4
Space group P6_3mc (No. 186), 68 atoms in the conventional cell
Cell: a = 9.803 Å, c = 22.166 Å
Pr ×6 at 0.4121 0.2061 0.2211
Pr ×6 at 0.5872 0.7936 0.4470
Pr ×6 at 0.4206 0.2103 0.4909
Pr ×6 at 0.7457 0.8728 0.1350
Pr ×6 at 0.9146 0.4573 0.3565
Pr ×2 at 0.0000 0.0000 0.4940
Pr ×6 at 0.9198 0.4599 0.0853
Pr ×6 at 0.5976 0.7988 0.2834
Pr ×2 at 0.3333 0.6667 0.1440
Cd ×2 at 0.0000 0.0000 0.2505
Cd ×6 at 0.2116 0.1058 0.3625
Ni ×6 at 0.0428 0.5214 0.2109
Ni ×2 at 0.3333 0.6667 0.3627
Ni ×6 at 0.2847 0.1424 0.0624
Volume 922.4 Å³ per formula unit, formation energy -0.249 eV/atom

### Na4Mg11AlH4Si12O40
Space group P1 (No. 1), 72 atoms in the conventional cell
Cell: a = 8.773 Å, b = 9.615 Å, c = 10.330 Å, α = 64.84 °, β = 83.13 °, γ = 65.07 °
Na: neighbours 7 to 8 O at 2.28–3.01 Å
Mg: neighbours 6 O at 1.97–2.20 Å
Al: neighbours 6 O at 1.89–1.99 Å
Si: neighbours 4 O at 1.60–1.68 Å
H: neighbours 1 O at 0.97 Å
O: neighbours 0 to 1 H at 0.97 Å, 0 to 4 Mg at 1.97–2.20 Å, 0 to 1 Al at 1.89–1.99 Å, 0 to 2 Si at 1.60–1.68 Å, 0 to 2 Na at 2.28–3.01 Å
Volume 713.4 Å³ per formula unit, formation energy -2.940 eV/atom